# Crystal structures of Ba2NdSbO6 (computed, machine-learned potential, ±1.5 kcal/mol)

a) R-3, 154.4 Å³ per formula unit, relative energy 0.0 kcal/mol; a = 6.037 Å, c = 14.680 Å
   Ba (0.000, 0.000, 0.749): 12 O at 2.80–3.25 Å
   Nd (0.333, 0.667, 0.667): 6 O at 2.30 Å
   Sb (0.000, 0.000, 0.500): 6 O at 1.99 Å
   O (0.692, 0.809, 0.578): 1 Sb at 1.99 Å, 1 Nd at 2.30 Å, 4 Ba at 2.80–3.25 Å

b) Pn-3, 154.9 Å³ per formula unit, relative energy 0.7 kcal/mol; a = 8.525 Å; origin choice 2
   Ba (0.250, 0.250, 0.250): 12 O at 3.02 Å
   Ba (0.750, 0.750, 0.250): 12 O at 2.91–3.13 Å
   Nd (0.500, 0.500, 0.500): 6 O at 2.29 Å
   Sb (0.000, 0.000, 0.000): 6 O at 1.98 Å
   O (0.991, 0.009, 0.232): 1 Sb at 1.98 Å, 1 Nd at 2.29 Å, 4 Ba at 2.91–3.13 Å

c) Fm-3m, 155.0 Å³ per formula unit, relative energy 0.7 kcal/mol; a = 8.526 Å
   Ba (0.250, 0.750, 0.750): 12 O at 3.02 Å
   Nd (0.000, 0.500, 0.000): 6 O at 2.28 Å
   Sb (0.000, 0.500, 0.500): 6 O at 1.98 Å
   O (0.000, 0.500, 0.268): 1 Sb at 1.98 Å, 1 Nd at 2.28 Å, 4 Ba at 3.02 Å